Crystal structures of UH12N2O14 (computed, ±7 meV/atom)

a) Cmc2_1, 294.2 Å³ per formula unit, energy above the lowest 0 meV/atom
   U: 8 O at 1.77–2.55 Å
   H: 1 O at 0.96–0.98 Å
   N: 3 O at 1.22–1.27 Å
   O: 0 to 1 N at 1.22–1.27 Å, 0 to 1 U at 1.77–2.55 Å, 0 to 2 H at 0.96–0.98 Å

b) Cmc2_1, 294.2 Å³ per formula unit, energy above the lowest 1 meV/atom
   U: 8 O at 1.77–2.55 Å
   H: 1 O at 0.97–0.99 Å
   N: 3 O at 1.22–1.27 Å
   O: 0 to 2 H at 0.97–0.99 Å, 0 to 1 U at 1.77–2.55 Å, 0 to 1 N at 1.22–1.27 Å

Crystal structures of U3H2O10 (±2 kcal/mol)

A) P-1, 212.5 Å³ per formula unit, relative energy 0.0 kcal/mol; a = 5.537 Å, b = 5.790 Å, c = 7.409 Å, α = 74.5 °, β = 71.9 °, γ = 73.7 °
   U: 6 to 7 O at 1.79–2.47 Å
   H: 1 O at 0.97 Å
   O: 1 to 3 U at 1.79–2.47 Å, 0 to 1 H at 0.97 Å

B) P-1, 202.3 Å³ per formula unit, relative energy 31.9 kcal/mol; a = 5.609 Å, b = 5.741 Å, c = 7.045 Å, α = 72.8 °, β = 72.4 °, γ = 74.2 °
   U: 6 to 7 O at 1.85–2.56 Å
   H: 1 O at 0.98 Å
   O: 1 to 3 U at 1.85–2.56 Å, 0 to 1 H at 0.98 Å

C) P1, 207.7 Å³ per formula unit, relative energy 16.5 kcal/mol; a = 5.472 Å, b = 5.829 Å, c = 7.246 Å, α = 74.6 °, β = 72.5 °, γ = 74.0 °
   U: 6 to 7 O at 1.79–2.49 Å
   H: 1 O at 0.97–1.00 Å
   O: 1 to 3 U at 1.79–2.49 Å, 0 to 1 H at 0.97–1.00 Å

Relaxed crystal structure (±6 kJ/mol per atom)

UH3
Space group Pm-3n (No. 223), 32 atoms in the conventional cell
Cell: a = 6.639 Å
U ×2 at 0.5000 0.5000 0.5000; neighbours 12 H at 2.27 Å
U ×6 at 0.7500 0.5000 0.0000; neighbours 12 H at 2.31–2.35 Å
H ×24 at 0.5000 0.6558 0.8039; neighbours 4 U at 2.27–2.35 Å
Volume 36.6 Å³ per formula unit, formation energy -150 kJ/mol
Same arrangement of atoms: PaH3

Median bond lengths in relaxed crystals

bond: U(IV)–I
neighbours: 6
average length, median (Å): 3.00
average length, middle 80% (Å): 2.99–3.01
crystals: 10
example: Li2UI6

Numbers of I neighbours of U, 22 sites with I alone

neighbours,share
6,86%
7,9%
8,5%

Relaxed crystal structures (±0.04 eV/atom)

### Na2UI6
Space group P1 (No. 1), 36 atoms in the conventional cell
Cell: a = 7.673 Å, b = 8.290 Å, c = 25.641 Å, α = 84.85 °, β = 81.48 °, γ = 62.45 °
Na ×1 at 0.6213 0.6442 0.1210
Na ×1 at 0.8424 0.1492 0.1679
Na ×1 at 0.8692 0.8912 0.3726
Na ×1 at 0.0932 0.3989 0.4172
Na ×1 at 0.1238 0.1370 0.6200
Na ×1 at 0.1619 0.8388 0.8360
Na ×1 at 0.3457 0.6362 0.6691
Na ×1 at 0.5726 0.9311 0.9180
U ×1 at 0.0014 0.0079 0.0008
U ×1 at 0.2520 0.2510 0.2494
U ×1 at 0.5041 0.4972 0.4995
U ×1 at 0.7438 0.7444 0.7507
I ×1 at 0.5985 0.9350 0.1947
I ×1 at 0.7934 0.7717 0.0173
I ×1 at 0.1792 0.8390 0.1009
I ×1 at 0.0725 0.3904 0.1488
I ×1 at 0.4724 0.4727 0.2305
I ×1 at 0.8524 0.1824 0.4447
I ×1 at 0.6509 0.3049 0.0615
I ×1 at 0.0493 0.0118 0.2693
I ×1 at 0.4306 0.0915 0.3503
I ×1 at 0.3246 0.6394 0.3988
I ×1 at 0.7247 0.7193 0.4811
I ×1 at 0.0901 0.4308 0.6947
I ×1 at 0.9067 0.5517 0.3102
I ×1 at 0.3032 0.2563 0.5178
I ×1 at 0.6812 0.3346 0.6007
I ×1 at 0.5706 0.8820 0.6488
I ×1 at 0.9676 0.9720 0.7276
I ×1 at 0.3441 0.6939 0.9423
I ×1 at 0.1578 0.7942 0.5611
I ×1 at 0.5355 0.5122 0.7751
I ×1 at 0.9303 0.6027 0.8504
I ×1 at 0.8122 0.1597 0.9004
I ×1 at 0.2074 0.2358 0.9826
I ×1 at 0.4075 0.0626 0.8068
Volume 357.4 Å³ per formula unit, formation energy -1.272 eV/atom

### Na2UI6
Space group R3 (No. 146), 27 atoms in the conventional cell
Cell: a = 7.651 Å, c = 21.197 Å
Na ×3 at 0.3333 0.6667 0.1722
Na ×3 at 0.0000 0.0000 0.3271
U ×3 at 0.0000 0.0000 0.0001
I ×9 at 0.3504 0.3252 0.2474
I ×9 at 0.3251 0.0036 0.0801
Volume 358.1 Å³ per formula unit, formation energy -1.267 eV/atom

Median bond lengths in relaxed crystals

U–I: neighbours 6; average length, median 3.00 Å; average length, middle 80% 2.98–3.01 Å; crystals 14; example Na2UI6.

U iodides (±0.9 kcal/mol per atom of the compound)

compound,I per U,formation energy per U (kcal/mol),formation energy per I (kcal/mol)
UI3,3.00,-116,-39
UI4,4.00,-125,-31

2 UI3 + I2 → 2 UI4: -17 ± 5 kcal/mol, or -8 per I